# Crystal structure (calculated, ±3 kJ/mol per atom)

VP5O15
Space group Pc (No. 7), 42 atoms in the conventional cell
Cell: a = 5.060 Å, b = 10.538 Å, c = 12.726 Å, β = 110.69 °
V ×2 at 0.9672 0.5109 0.5000; neighbours 6 O at 1.97–2.03 Å
P ×2 at 0.5258 0.6596 0.0732; neighbours 4 O at 1.48–1.59 Å
P ×2 at 0.6389 0.9206 0.1581; neighbours 4 O at 1.44–1.61 Å
P ×2 at 0.9747 0.5282 0.2499; neighbours 4 O at 1.48–1.59 Å
P ×2 at 0.4339 0.9367 0.3425; neighbours 4 O at 1.44–1.61 Å
P ×2 at 0.4066 0.6751 0.4198; neighbours 4 O at 1.48–1.59 Å
O ×2 at 0.6397 0.6046 0.9910; neighbours 1 P at 1.48 Å, 1 V at 2.03 Å
O ×2 at 0.2281 0.6314 0.0603; neighbours 1 P at 1.49 Å, 1 V at 1.97 Å
O ×2 at 0.5369 0.0467 0.1241; neighbours 1 P at 1.44 Å
O ×2 at 0.5472 0.8097 0.0717; neighbours 2 P at 1.56–1.59 Å
O ×2 at 0.9731 0.8930 0.1943; neighbours 1 O at 1.47 Å, 1 P at 1.61 Å
O ×2 at 0.0093 0.4498 0.1588; neighbours 1 P at 1.48 Å, 1 V at 2.00 Å
O ×2 at 0.7236 0.6270 0.1981; neighbours 2 P at 1.59 Å
O ×2 at 0.5533 0.8651 0.2588; neighbours 2 P at 1.59 Å
O ×2 at 0.2402 0.6196 0.2978; neighbours 2 P at 1.59 Å
O ×2 at 0.9249 0.4620 0.3442; neighbours 1 P at 1.48 Å, 1 V at 1.99 Å
O ×2 at 0.1330 0.9955 0.2668; neighbours 1 O at 1.47 Å, 1 P at 1.61 Å
O ×2 at 0.3434 0.8223 0.4011; neighbours 2 P at 1.57–1.58 Å
O ×2 at 0.7134 0.6562 0.4426; neighbours 1 P at 1.49 Å, 1 V at 1.97 Å
O ×2 at 0.6125 0.0339 0.4108; neighbours 1 P at 1.44 Å
O ×2 at 0.2855 0.6282 0.5025; neighbours 1 P at 1.48 Å, 1 V at 2.02 Å
Volume 317.4 Å³ per formula unit, formation energy -4485 kJ/mol